## Relaxed crystal structure (calculated, ±0.03 eV per atom)

### Tl2Ba2Mg3Co4O12
Space group I-4m2 (No. 119), 46 atoms in the conventional cell
Cell: a = 3.529 Å, c = 50.067 Å
Ba ×4 at 0.5000 0.0000 0.4147
Mg ×4 at 0.5000 0.0000 0.3246
Mg ×2 at 0.0000 0.5000 0.7500
Tl ×4 at 0.0000 0.5000 0.4757
Co ×4 at 0.0000 0.5000 0.2872
Co ×4 at 0.5000 0.0000 0.6394
O ×4 at 0.5000 0.5000 0.6578
O ×4 at 0.0000 0.0000 0.3057
O ×4 at 0.5000 0.0000 0.4819
O ×4 at 0.0000 0.0000 0.3782
O ×4 at 0.5000 0.0000 0.5648
O ×4 at 0.5000 0.5000 0.2684
Volume 311.7 Å³ per formula unit, formation energy -42.50 eV per formula unit